## Crystal structure (computed, machine-learned potential, ±3 kJ/mol per atom)

EuDy2S4
Space group Pnma (No. 62), 28 atoms in the conventional cell
Cell: a = 11.778 Å, b = 3.975 Å, c = 14.233 Å
Eu ×4 at 0.7547 0.2500 0.8402; neighbours 8 S at 3.05–3.31 Å
Dy ×4 at 0.4256 0.2500 0.8905; neighbours 6 S at 2.70–2.75 Å
Dy ×4 at 0.4214 0.2500 0.3974; neighbours 6 S at 2.66–2.76 Å
S ×4 at 0.2108 0.2500 0.3206; neighbours 3 Dy at 2.71–2.74 Å, 2 Eu at 3.06 Å
S ×4 at 0.1341 0.2500 0.0242; neighbours 3 Dy at 2.74–2.76 Å, 2 Eu at 3.06 Å
S ×4 at 0.0171 0.2500 0.7837; neighbours 3 Dy at 2.66–2.70 Å, 2 Eu at 3.19–3.31 Å
S ×4 at 0.4169 0.2500 0.0804; neighbours 3 Dy at 2.70–2.75 Å, 2 Eu at 3.05 Å
Volume 166.6 Å³ per formula unit, formation energy −1655 kJ/mol


## Crystal structures (±1.2 kcal/mol per atom)

Cs2HgBr4
Space group P2_1/m (No. 11), 14 atoms in the conventional cell
Cell: a = 7.287 Å, b = 7.642 Å, c = 10.274 Å, β = 110.63 °
Cs ×2 at 0.3134 0.2500 0.5963; neighbours 10 Br at 3.56–4.71 Å
Cs ×2 at 0.1942 0.2500 0.0326; neighbours 9 Br at 3.52–3.98 Å
Hg ×2 at 0.8140 0.2500 0.2292; neighbours 4 Br at 2.57–2.65 Å
Br ×4 at 0.0507 0.9835 0.2893; neighbours 1 Hg at 2.60 Å, 5 Cs at 3.63–4.71 Å
Br ×2 at 0.5728 0.2500 0.3605; neighbours 1 Hg at 2.57 Å, 4 Cs at 3.52–3.90 Å
Br ×2 at 0.6462 0.2500 0.9546; neighbours 1 Hg at 2.65 Å, 5 Cs at 3.63–3.98 Å
Volume 267.7 Å³ per formula unit, formation energy -236 kcal/mol

---

RhSe2Cl7
Space group P2_1/c (No. 14), 40 atoms in the conventional cell
Cell: a = 7.748 Å, b = 12.811 Å, c = 12.314 Å, β = 122.28 °
Rh ×4 at 0.4486 0.6071 0.3998; neighbours 4 Cl at 2.31–2.39 Å, 2 Se at 2.35–2.41 Å
Se ×4 at 0.9013 0.0842 0.1633; neighbours 2 Cl at 2.14 Å, 1 Rh at 2.41 Å
Se ×4 at 0.5514 0.1604 0.2832; neighbours 2 Cl at 2.15 Å, 1 Rh at 2.35 Å
Cl ×4 at 0.4366 0.7144 0.9193; neighbours 1 Rh at 2.31 Å
Cl ×4 at 0.8580 0.2990 0.9318; neighbours 1 Se at 2.15 Å
Cl ×4 at 0.4781 0.9827 0.6376; neighbours 1 Se at 2.15 Å
Cl ×4 at 0.9298 0.7227 0.2412; neighbours 1 Se at 2.14 Å
Cl ×4 at 0.0261 0.9847 0.3287; neighbours 1 Se at 2.15 Å
Cl ×4 at 0.4756 0.0766 0.8874; neighbours 2 Rh at 2.37–2.39 Å
Cl ×4 at 0.7977 0.8831 0.9746; neighbours 1 Rh at 2.35 Å
Volume 258.4 Å³ per formula unit, formation energy -122 kcal/mol

---

Na4H28GeSe4O14
Space group C2 (No. 5), 102 atoms in the conventional cell
Cell: a = 12.841 Å, b = 10.969 Å, c = 8.106 Å, β = 107.81 °
Na ×4 at 0.6460 0.2199 0.5899; neighbours 6 O at 2.35–2.43 Å
Na ×4 at 0.6665 0.9244 0.3198; neighbours 6 O at 2.37–2.44 Å
Ge ×2 at 0.5000 0.5016 0.0000; neighbours 4 Se at 2.33–2.36 Å
H ×4 at 0.4195 0.9685 0.0845; neighbours 1 O at 0.98 Å
H ×4 at 0.4598 0.8445 0.1743; neighbours 1 O at 0.98 Å
H ×4 at 0.6512 0.1534 0.0860; neighbours 1 O at 0.97 Å
H ×4 at 0.7460 0.0672 0.0937; neighbours 1 O at 0.97 Å
H ×4 at 0.6712 0.7303 0.0623; neighbours 1 O at 0.97 Å
H ×4 at 0.7656 0.8172 0.0687; neighbours 1 O at 0.98 Å
H ×4 at 0.8866 0.9527 0.5688; neighbours 1 O at 0.97 Å
H ×4 at 0.8957 0.9869 0.3874; neighbours 1 O at 0.98 Å
H ×4 at 0.5082 0.1153 0.2628; neighbours 1 O at 0.96 Å
H ×4 at 0.5353 0.2503 0.2401; neighbours 1 O at 0.98 Å
H ×4 at 0.2840 0.9790 0.3401; neighbours 1 O at 0.98 Å
H ×4 at 0.4051 0.9759 0.3628; neighbours 1 O at 0.97 Å
H ×4 at 0.6194 0.6866 0.3990; neighbours 1 O at 0.98 Å
H ×4 at 0.6780 0.7237 0.5876; neighbours 1 O at 0.96 Å
Se ×4 at 0.1480 0.8766 0.1385; neighbours 1 Ge at 2.33 Å
Se ×4 at 0.4503 0.6258 0.2013; neighbours 1 Ge at 2.36 Å
O ×4 at 0.4702 0.9326 0.1885; neighbours 2 H at 0.98 Å, 1 Na at 2.42 Å
O ×4 at 0.6697 0.0671 0.0913; neighbours 2 H at 0.97 Å, 1 Na at 2.43 Å
O ×4 at 0.7238 0.7840 0.1409; neighbours 2 H at 0.97 Å, 2 Na at 2.38–2.41 Å
O ×4 at 0.8585 0.9330 0.4467; neighbours 2 H at 0.97 Å, 2 Na at 2.35 Å
O ×4 at 0.5069 0.1952 0.3111; neighbours 2 H at 0.96–0.98 Å, 2 Na at 2.35–2.43 Å
O ×4 at 0.3540 0.0061 0.4201; neighbours 2 H at 0.97 Å, 2 Na at 2.35–2.38 Å
O ×4 at 0.6834 0.7301 0.4720; neighbours 2 H at 0.96 Å, 2 Na at 2.40–2.44 Å
Volume 543.5 Å³ per formula unit, formation energy -1315 kcal/mol

---

CeCO4
Space group P-6 (No. 174), 108 atoms in the conventional cell
Cell: a = 11.572 Å, c = 9.941 Å
Ce ×6 at 0.2259 0.4411 0.7468; neighbours 11 O at 2.13–3.06 Å
Ce ×6 at 0.5486 0.1075 0.7541; neighbours 11 O at 2.22–3.06 Å
Ce ×6 at 0.2258 0.1118 0.7513; neighbours 11 O at 2.15–3.00 Å
C ×3 at 0.6903 0.1676 0.5000; neighbours 3 O at 1.28 Å
C ×3 at 0.1287 0.5428 0.5000; neighbours 3 O at 1.26–1.29 Å
C ×3 at 0.1594 0.1919 0.5000; neighbours 3 O at 1.27 Å
C ×3 at 0.4620 0.2521 0.0000; neighbours 3 O at 1.26–1.28 Å
C ×3 at 0.0871 0.8816 0.0000; neighbours 3 O at 1.27–1.29 Å
C ×3 at 0.1417 0.4998 0.0000; neighbours 3 O at 1.27 Å
O ×3 at 0.5745 0.1556 0.5000; neighbours 1 C at 1.28 Å, 2 Ce at 2.57 Å
O ×6 at 0.7434 0.1702 0.6133; neighbours 1 C at 1.28 Å, 3 Ce at 2.44–3.06 Å
O ×3 at 0.1963 0.4845 0.5000; neighbours 1 C at 1.26 Å, 2 Ce at 2.56 Å
O ×6 at 0.4269 0.5216 0.6119; neighbours 1 C at 1.29 Å, 3 Ce at 2.43–2.96 Å
O ×3 at 0.1767 0.0916 0.5000; neighbours 1 C at 1.27 Å, 2 Ce at 2.55 Å
O ×6 at 0.1539 0.2410 0.6131; neighbours 1 C at 1.28 Å, 3 Ce at 2.43–3.00 Å
O ×3 at 0.6222 0.1534 0.0000; neighbours 1 C at 1.26 Å, 2 Ce at 2.56 Å
O ×6 at 0.4271 0.1875 0.8884; neighbours 1 C at 1.28 Å, 3 Ce at 2.43–2.96 Å
O ×3 at 0.1820 0.1427 0.0000; neighbours 1 C at 1.27 Å, 2 Ce at 2.58 Å
O ×6 at 0.1514 0.9140 0.8881; neighbours 1 C at 1.29 Å, 3 Ce at 2.42–2.99 Å
O ×3 at 0.2457 0.4883 0.0000; neighbours 1 C at 1.28 Å, 2 Ce at 2.56 Å
O ×6 at 0.0913 0.5031 0.8871; neighbours 1 C at 1.27 Å, 3 Ce at 2.43–3.06 Å
O ×2 at 0.3333 0.6667 0.7479; neighbours 3 Ce at 2.26 Å
O ×2 at 0.6667 0.3333 0.7542; neighbours 3 Ce at 2.26 Å
O ×2 at 0.0000 0.0000 0.7518; neighbours 3 Ce at 2.26 Å
O ×6 at 0.6560 0.9909 0.7983; neighbours 3 Ce at 2.13–2.38 Å
O ×6 at 0.3331 0.0099 0.7028; neighbours 3 Ce at 2.15–2.40 Å
Volume 64.1 Å³ per formula unit, formation energy -362 kcal/mol
Same arrangement of atoms: TbCO4